Mixtures of solids and their lowest-energy products at 0 K (calculated)

LaBr3 + Hf: no products of lower energy found
4 La2S3 + Sb2S3 = La8Sb2S15   -0.27 ± 0.6 eV

---

2 Sb2S3 + Tl2S -> TlSb3S5 + TlSbS2   -11 ± 7 kcal/mol
ZnBr2 + Fe: no products of lower energy found
CdS + PdS: no products of lower energy found
Lu2S3 + US3: no products of lower energy found
BaCl2 + Pr: no products of lower energy found
Er2S3 + 2 Nd -> Er + ErS + 2 NdS   -47 ± 6 kcal/mol
Sb2O3 + Ag: no products of lower energy found
Tm2S3 + HfS2: no products of lower energy found

---

Tl2S + Zn ⟶ 2 Tl + ZnS   -1.22 ± 0.14 eV
Ir2S3 + TcS2: no products of lower energy found

---

TmCl3 + Pb: no products of lower energy found
PdF2 + TcF4: no products of lower energy found
Rh2Se3 + WSe2: no products of lower energy found
Tm2O3 + Np: no products of lower energy found